# RO (Fm-3m), R = Sc, Ti, Co, Ni and Zn (computed, from a machine-learned potential, ±0.03 eV/atom)

| compound | a (Å) | volume per formula unit (Å³) | R–O distance (Å) | formation energy from the elements (eV/atom) |
| --- | --- | --- | --- | --- |
| ScO | 4.425 | 21.7 | 2.21 | -3.135 |
| TiO | 4.257 | 19.3 | 2.13 | -2.526 |
| CoO | 4.239 | 19.0 | 2.12 | -1.199 |
| NiO | 4.164 | 18.0 | 2.08 | -1.230 |
| ZnO | 4.256 | 19.3 | 2.13 | -1.727 |


# LO (Fm-3m), L = Ni, Pd and Pt

{"compound": "NiO", "a (Å)": "4.164", "L–O distance (Å)": "2.08", "formation energy from the elements (eV/atom)": "-1.230"}
{"compound": "PdO", "a (Å)": "4.466", "L–O distance (Å)": "2.23", "formation energy from the elements (eV/atom)": "-0.069"}
{"compound": "PtO", "a (Å)": "4.558", "L–O distance (Å)": "2.28", "formation energy from the elements (eV/atom)": "0.554"}


# CdE (P6_3mc), E = O, S, Se and Te (±3 kJ/mol per atom)

compound  a (Å)  c (Å)  E–Cd distance (Å)  formation energy from the elements (kJ/mol)
CdO       3.630  5.584  2.18               -241
CdS       4.127  6.708  2.52               -155
CdSe      4.290  6.998  2.62               -145
CdTe      4.570  7.491  2.80               -102


# TO2 (R-3m), T = Ti, Mn, Co and Ni (±0.7 kcal/mol per atom)

| compound | a (Å) | c (Å) | volume per formula unit (Å³) | formation energy (kcal/mol) |
| --- | --- | --- | --- | --- |
| TiO2 | 2.969 | 13.316 | 33.9 | -215 |
| MnO2 | 2.856 | 13.279 | 31.3 | -123 |
| CoO2 | 2.799 | 13.009 | 29.4 | -62 |
| NiO2 | 2.786 | 13.144 | 29.4 | -55 |


# RSnF6 (R-3), R = Mn, Fe, Co, Ni and Zn (±0.03 eV/atom)

| compound | a (Å) | c (Å) | volume per formula unit (Å³) | R–F distance (Å) | formation energy (eV/atom) |
| --- | --- | --- | --- | --- | --- |
| MnSnF6 | 5.260 | 14.247 | 113.8 | 2.10 | −2.835 |
| FeSnF6 | 5.162 | 14.117 | 108.6 | 2.06 | −2.624 |
| CoSnF6 | 5.135 | 13.888 | 105.7 | 2.03 | −2.571 |
| NiSnF6 | 5.070 | 13.762 | 102.1 | 1.99 | −2.548 |
| ZnSnF6 | 5.123 | 13.880 | 105.1 | 2.01 | −2.697 |


# Z10S14O (I4_1/acd), Z = La, Ce, Pr, Nd, Sm and Gd (±0.7 kcal/mol per atom)

{"compound": "La10S14O", "a (Å)": "15.289", "c (Å)": "20.256", "formation energy from the elements (kcal/mol)": "-1501"}
{"compound": "Ce10S14O", "a (Å)": "15.087", "c (Å)": "20.008", "formation energy from the elements (kcal/mol)": "-1486"}
{"compound": "Pr10S14O", "a (Å)": "14.985", "c (Å)": "19.868", "formation energy from the elements (kcal/mol)": "-1463"}
{"compound": "Nd10S14O", "a (Å)": "14.904", "c (Å)": "19.756", "formation energy from the elements (kcal/mol)": "-1459"}
{"compound": "Sm10S14O", "a (Å)": "14.772", "c (Å)": "19.582", "formation energy from the elements (kcal/mol)": "-1437"}
{"compound": "Gd10S14O", "a (Å)": "14.644", "c (Å)": "19.420", "formation energy from the elements (kcal/mol)": "-1438"}